## Crystal structures (calculated, from a machine-learned potential, ±0.05 eV/atom)

### YCu2
Space group P6_3/mmc (No. 194), 12 atoms in the conventional cell
Cell: a = 5.274 Å, c = 8.426 Å
Y ×4 at 0.3333 0.6667 0.4456; neighbours 12 Cu at 2.99–3.11 Å, 4 Y at 3.18–3.30 Å
Cu ×2 at 0.0000 0.0000 0.5000; neighbours 6 Cu at 2.59 Å, 6 Y at 3.08 Å
Cu ×6 at 0.8353 0.1647 0.2500; neighbours 6 Cu at 2.59–2.67 Å, 6 Y at 2.99–3.11 Å
Volume 50.7 Å³ per formula unit, formation energy -0.152 eV/atom

### PrSmZn2
Space group Fm-3m (No. 225), 16 atoms in the conventional cell
Cell: a = 7.262 Å
Pr ×4 at 0.0000 0.0000 0.0000; neighbours 8 Zn at 3.14 Å, 6 Sm at 3.63 Å
Sm ×4 at 0.5000 0.5000 0.5000; neighbours 8 Zn at 3.14 Å, 6 Pr at 3.63 Å
Zn ×8 at 0.7500 0.2500 0.2500; neighbours 4 Pr at 3.14 Å, 4 Sm at 3.14 Å
Volume 95.7 Å³ per formula unit, formation energy -0.346 eV/atom

### K3Li2Ba3Al4B6O20F
Space group P-62c (No. 190), 78 atoms in the conventional cell
Cell: a = 8.721 Å, c = 16.382 Å
K ×6 at 0.0000 0.2942 0.5000; neighbours 1 F at 2.57 Å, 8 O at 2.96–3.21 Å
Ba ×6 at 0.9879 0.3040 0.2500; neighbours 10 O at 2.62–3.47 Å
Li ×4 at 0.0000 0.0000 0.1106; neighbours 1 F at 1.81 Å, 3 O at 1.91 Å
Al ×4 at 0.6667 0.3333 0.1038; neighbours 4 O at 1.70–1.74 Å
Al ×4 at 0.3333 0.6667 0.1047; neighbours 4 O at 1.71–1.76 Å
B ×12 at 0.6506 0.9941 0.1411; neighbours 3 O at 1.34–1.39 Å
O ×12 at 0.4672 0.8836 0.1413; neighbours 1 B at 1.39 Å, 1 Al at 1.76 Å, 1 Ba at 2.76 Å, 1 K at 3.19 Å
O ×12 at 0.7122 0.1752 0.1438; neighbours 1 B at 1.39 Å, 1 Al at 1.74 Å, 2 Ba at 2.71–3.47 Å, 1 K at 3.21 Å
O ×4 at 0.3333 0.6667 0.0002; neighbours 2 Al at 1.70 Å, 3 K at 3.09 Å
O ×12 at 0.7650 0.9344 0.1439; neighbours 1 B at 1.34 Å, 1 Li at 1.91 Å, 2 Ba at 2.62–3.31 Å, 1 K at 2.96 Å
F ×2 at 0.0000 0.0000 0.0000; neighbours 2 Li at 1.81 Å, 3 K at 2.57 Å
Volume 539.5 Å³ per formula unit, formation energy -3.035 eV/atom